Lu4Zr3O12 polymorphs (computed, from a machine-learned potential, ±12 kJ/mol)

A) P-1, 238.2 Å³ per formula unit, energy above the lowest 3.8 kJ/mol; a = 6.276 Å, b = 6.321 Å, c = 12.574 Å, α = 99.3 °, β = 99.3 °, γ = 99.4 °
   Lu: 7 O at 2.14–2.59 Å
   Zr: 6 to 7 O at 2.06–2.75 Å
   O: 1 to 3 Zr at 2.06–2.75 Å, 1 to 3 Lu at 2.14–2.59 Å
B) P-1, 239.4 Å³ per formula unit, energy above the lowest 0.0 kJ/mol; a = 6.245 Å, b = 6.275 Å, c = 6.400 Å, α = 99.8 °, β = 98.9 °, γ = 99.5 °
   Lu: 7 O at 2.17–2.52 Å
   Zr: 6 to 7 O at 2.05–2.86 Å
   O: 1 to 3 Zr at 2.05–2.86 Å, 1 to 3 Lu at 2.17–2.52 Å

* * *

Relaxed crystal structures (±0.05 eV per atom)

### LuZr3F15
Space group C2/c (No. 15), 76 atoms in the conventional cell
Cell: a = 10.283 Å, b = 12.273 Å, c = 8.005 Å, β = 105.88 °
Lu ×4 at 0.5000 0.1779 0.7500; neighbours 8 F at 2.18–2.26 Å
Zr ×4 at 0.5000 0.7521 0.7500; neighbours 6 F at 1.98–2.02 Å
Zr ×8 at 0.2134 0.0351 0.3255; neighbours 8 F at 2.03–2.24 Å
F ×8 at 0.8350 0.9839 0.9472; neighbours 2 Zr at 2.11 Å
F ×8 at 0.3764 0.0629 0.8509; neighbours 1 Zr at 2.03 Å, 1 Lu at 2.20 Å
F ×8 at 0.6521 0.6927 0.3181; neighbours 1 Zr at 2.03 Å, 1 Lu at 2.19 Å
F ×4 at 0.5000 0.4676 0.7500; neighbours 2 Zr at 2.11 Å
F ×8 at 0.3520 0.8961 0.0304; neighbours 1 Zr at 2.04 Å, 1 Lu at 2.18 Å
F ×8 at 0.5278 0.7463 0.0050; neighbours 1 Zr at 1.98 Å, 1 Lu at 2.26 Å
F ×8 at 0.6428 0.8679 0.7811; neighbours 2 Zr at 2.01–2.24 Å
F ×8 at 0.1429 0.1354 0.7772; neighbours 2 Zr at 2.02–2.21 Å
Volume 242.9 Å³ per formula unit, formation energy -77.29 eV per formula unit

### LaAg2In
Space group Fm-3m (No. 225), 16 atoms in the conventional cell
Cell: a = 7.123 Å
La ×4 at 0.0000 0.0000 0.0000; neighbours 8 Ag at 3.08 Å, 6 In at 3.56 Å, 12 La at 5.04 Å
In ×4 at 0.0000 0.0000 0.5000; neighbours 8 Ag at 3.08 Å, 6 La at 3.56 Å
Ag ×8 at 0.7500 0.7500 0.7500; neighbours 4 La at 3.08 Å, 4 In at 3.08 Å, 6 Ag at 3.56 Å
Volume 90.4 Å³ per formula unit, formation energy -1.59 eV per formula unit
Same arrangement of atoms: HoPd2Cd, TmPt2In

* * *

Isostructural MgX, X = Pr, Sm, Tb, Ho, Er, Tm and Lu, Pm-3m (No. 221) (±1.2 kcal/mol per atom)

compound  a (Å)  volume per formula unit (Å³)  energy of formation (kcal/mol)
MgPr      3.866  57.8                          -6
MgSm      3.822  55.9                          -5
MgTb      3.775  53.8                          -5
MgHo      3.749  52.7                          -5
MgEr      3.740  52.3                          -4
MgTm      3.734  52.1                          -4
MgLu      3.710  51.1                          -3